# Mixtures of solids and their lowest-energy products at 0 K (calculated)

SbBr3 + InBr3: no products of lower energy found
GaI3 + Al -> Ga + AlI3   -78 ± 10 kJ/mol
BaS + RuS2: no products of lower energy found
Nd2Te3 + W: no products of lower energy found

* * *

SbBr3 + MgBr2: no products of lower energy found
3 HgSe + 2 Al → 3 Hg + Al2Se3   -83 ± 7 kcal/mol
PbO + Sc2O3: no products of lower energy found
MgSe + 2 Na → Mg + Na2Se   -18 ± 4 kcal/mol
Pr2S3 + Ce2S3: no products of lower energy found
FeCl2 + TcCl4: no products of lower energy found
WF6 + BF3: no products of lower energy found
RuF3 + NbF5: no products of lower energy found
Er2Te3 + 2 Sc → 2 ErTe + Sc2Te   -12 ± 6 kcal/mol
NaCl + Fe: no products of lower energy found

* * *

# Relaxed crystal structures (±0.04 eV/atom)

### SbBrF8
Space group Pcca (No. 54), 40 atoms in the conventional cell
Cell: a = 9.972 Å, b = 5.786 Å, c = 10.703 Å
Sb ×4; neighbours 6 F at 1.86–1.92 Å
Br ×4; neighbours 2 F at 1.71 Å
F ×8; neighbours 1 Sb at 1.86 Å
F ×8; neighbours 1 Sb at 1.92 Å
F ×8; neighbours 1 Br at 1.71 Å
F ×8; neighbours 1 Sb at 1.86 Å
Volume 154.4 Å³ per formula unit, formation energy −1.787 eV/atom

### CaLa3Fe4O12
Space group P1 (No. 1), 20 atoms in the conventional cell
Cell: a = 5.475 Å, b = 5.529 Å, c = 7.722 Å, α = 90.39 °, β = 90.03 °, γ = 90.78 °
Ca ×1; neighbours 9 O at 2.38–3.13 Å
La ×1; neighbours 12 O at 2.41–3.27 Å
La ×1; neighbours 12 O at 2.41–3.27 Å
La ×1; neighbours 12 O at 2.42–3.31 Å
Fe ×1; neighbours 6 O at 1.95–2.09 Å
Fe ×1; neighbours 6 O at 1.92–2.08 Å
Fe ×1; neighbours 6 O at 1.87–2.04 Å
Fe ×1; neighbours 6 O at 1.95–2.02 Å
O ×1; neighbours 2 Fe at 1.96–2.02 Å, 3 La at 2.44–3.27 Å, 1 Ca at 2.62 Å
O ×1; neighbours 2 Fe at 1.95–1.99 Å, 1 Ca at 2.40 Å, 3 La at 2.65–3.27 Å
O ×1; neighbours 2 Fe at 1.99–2.01 Å, 3 La at 2.43–2.68 Å
O ×1; neighbours 2 Fe at 1.88–2.06 Å, 3 La at 2.46–3.27 Å, 1 Ca at 2.80 Å
O ×1; neighbours 2 Fe at 1.97–2.04 Å, 3 La at 2.44–2.71 Å
O ×1; neighbours 2 Fe at 1.96–2.00 Å, 3 La at 2.41–3.24 Å, 1 Ca at 2.76 Å
O ×1; neighbours 2 Fe at 1.97–2.00 Å, 3 La at 2.45–3.20 Å, 1 Ca at 2.62 Å
O ×1; neighbours 2 Fe at 1.87–2.08 Å, 1 Ca at 2.43 Å, 3 La at 2.62–3.31 Å
O ×1; neighbours 2 Fe at 1.92–1.95 Å, 2 La at 2.41–3.10 Å, 1 Ca at 2.44 Å
O ×1; neighbours 2 Fe at 1.88–2.01 Å, 2 Ca at 2.38–3.13 Å, 2 La at 2.57–3.04 Å
O ×1; neighbours 2 Fe at 1.98–2.02 Å, 4 La at 2.42–3.08 Å
O ×1; neighbours 2 Fe at 1.92–2.09 Å, 4 La at 2.42–3.07 Å
Volume 233.7 Å³ per formula unit, formation energy −2.682 eV/atom

### KPbO3
Space group Pm-3m (No. 221), 5 atoms in the conventional cell
Cell: a = 4.261 Å
K ×1; neighbours 12 O at 3.01 Å
Pb ×1; neighbours 6 O at 2.13 Å
O ×3; neighbours 2 Pb at 2.13 Å, 4 K at 3.01 Å
Volume 77.4 Å³ per formula unit, formation energy −0.834 eV/atom
Same arrangement of atoms: AcVO3, RbCaF3, BePdO3, LiBaF3

### La2WO6
Space group Pmn2_1 (No. 31), 54 atoms in the conventional cell
Cell: a = 16.499 Å, b = 8.850 Å, c = 5.502 Å
La ×2; neighbours 8 O at 2.43–2.70 Å
La ×4; neighbours 9 O at 2.36–2.73 Å
La ×4; neighbours 7 O at 2.40–2.51 Å
La ×2; neighbours 10 O at 2.34–3.25 Å
W ×2; neighbours 6 O at 1.76–2.15 Å
W ×4; neighbours 6 O at 1.84–2.10 Å
O ×4; neighbours 1 W at 1.92 Å, 3 La at 2.42–2.59 Å
O ×4; neighbours 1 W at 1.93 Å, 3 La at 2.48–2.61 Å
O ×4; neighbours 1 W at 1.91 Å, 3 La at 2.44–2.73 Å
O ×4; neighbours 1 W at 1.86 Å, 3 La at 2.45–3.25 Å
O ×4; neighbours 1 W at 2.10 Å, 3 La at 2.36–2.50 Å
O ×4; neighbours 1 W at 1.84 Å, 2 La at 2.51–2.59 Å
O ×2; neighbours 1 W at 1.76 Å, 1 La at 2.43 Å
O ×2; neighbours 1 W at 2.15 Å, 5 La at 2.55–2.98 Å
O ×4; neighbours 1 W at 1.87 Å, 2 La at 2.40–2.43 Å
O ×4; neighbours 1 W at 2.02 Å, 3 La at 2.34–2.51 Å
Volume 133.9 Å³ per formula unit, formation energy −3.248 eV/atom

### ThNb4O12
Space group Pmmn (No. 59), 34 atoms in the conventional cell
Cell: a = 5.524 Å, b = 15.356 Å, c = 5.531 Å
Th ×2; neighbours 12 O at 2.23–3.30 Å
Nb ×4; neighbours 6 O at 1.87–2.09 Å
Nb ×4; neighbours 6 O at 1.86–2.12 Å
O ×8; neighbours 2 Nb at 1.86–2.09 Å, 1 Th at 2.69 Å
O ×8; neighbours 2 Nb at 1.89–2.12 Å, 1 Th at 2.46 Å
O ×4; neighbours 2 Nb at 1.87–1.94 Å
O ×2; neighbours 2 Nb at 2.08 Å, 2 Th at 2.23–3.30 Å
O ×2; neighbours 2 Nb at 2.00 Å, 2 Th at 2.77 Å
Volume 234.6 Å³ per formula unit, formation energy −3.031 eV/atom

### BiRhSe
Space group P2_13 (No. 198), 12 atoms in the conventional cell
Cell: a = 6.266 Å
Bi ×4; neighbours 3 Rh at 2.67 Å, 7 Se at 2.74–3.54 Å
Rh ×4; neighbours 3 Se at 2.53 Å, 3 Bi at 2.67 Å
Se ×4; neighbours 3 Rh at 2.53 Å, 7 Bi at 2.74–3.54 Å
Volume 61.5 Å³ per formula unit, formation energy −0.479 eV/atom
Same arrangement of atoms: BiIrSe

* * *

# Mixtures of solids and their lowest-energy products at 0 K

2 SbBr3 + 3 Zn = 2 Sb + 3 ZnBr2   -110 ± 5 kcal/mol
TcBr4 + LiBr: no products of lower energy found
TcCl4 + 4 Na = Tc + 4 NaCl   -302 ± 4 kcal/mol
TcCl4 + RuCl3: no products of lower energy found
HgCl2 + PbCl2: no products of lower energy found
TbF3 + CF4: no products of lower energy found
3 IrO2 + 14 Tb2O3 = 3 Ir + 4 Tb7O12   -65 ± 18 kcal/mol
Gd2Se3 + Cu: no products of lower energy found

* * *

# SbBrO polymorphs (±7 meV/atom)

1) P2_1/c, 70.9 Å³ per formula unit, relative energy 0 meV/atom
   Sb: 2 to 4 O at 1.96–2.28 Å, 0 to 1 Br at 2.55 Å
   Br: 0 to 1 Sb at 2.55 Å
   O: 2 to 3 Sb at 1.96–2.28 Å
2) P2_1, 64.5 Å³ per formula unit, relative energy 17 meV/atom
   Sb: 2 O at 2.01–2.02 Å, 1 Br at 2.66 Å
   Br: 1 Sb at 2.66 Å
   O: 2 Sb at 2.01–2.02 Å

* * *

# Relaxed crystal structures (±0.05 eV per atom)

### SbN2Br6
Space group Fm-3m (No. 225), 36 atoms in the conventional cell
Cell: a = 10.170 Å
Sb ×4 at 0.0000 0.0000 0.5000
Br ×24 at 0.7500 0.0000 0.0000
N ×8 at 0.7500 0.2500 0.7500
Volume 263.0 Å³ per formula unit, formation energy 8.59 eV per formula unit

### Sr2FeVAsO3
Space group P4/nmm (No. 129), 16 atoms in the conventional cell, origin choice 2
Cell: a = 3.903 Å, c = 15.693 Å
Sr ×2 at 0.2500 0.2500 0.8092
Sr ×2 at 0.2500 0.2500 0.5845
V ×2 at 0.7500 0.7500 0.6936
Fe ×2 at 0.2500 0.7500 0.0000
As ×2 at 0.7500 0.7500 0.9077
O ×2 at 0.7500 0.7500 0.5702
O ×4 at 0.2500 0.7500 0.7060
Volume 119.6 Å³ per formula unit, formation energy -17.71 eV per formula unit

### Co2OF3
Space group Cmcm (No. 63), 24 atoms in the conventional cell
Cell: a = 6.689 Å, b = 6.336 Å, c = 6.191 Å
Co ×4 at 0.0000 0.5000 0.0000
Co ×4 at 0.0000 0.0348 0.2500
O ×4 at 0.0000 0.3083 0.2500
F ×4 at 0.0000 0.2790 0.7500
F ×8 at 0.6930 0.5000 0.0000
Volume 65.6 Å³ per formula unit, formation energy -11.49 eV per formula unit

### LaRhSi3
Space group I4mm (No. 107), 10 atoms in the conventional cell
Cell: a = 4.252 Å, c = 9.800 Å
La ×2 at 0.5000 0.5000 0.4995
Si ×2 at 0.5000 0.5000 0.0880
Si ×4 at 0.0000 0.5000 0.2385
Rh ×2 at 0.0000 0.0000 0.3455
Volume 88.6 Å³ per formula unit, formation energy -4.18 eV per formula unit

* * *

# Mixtures of solids and their lowest-energy products at 0 K

SbBr3 + CaBr2: no products of lower energy found
NbCl5 + Pd: no products of lower energy found
HfCl4 + Os: no products of lower energy found

* * *

# MnSbSe2Br polymorphs (±0.8 kcal/mol)

A) Pnma, 125.5 Å³ per formula unit, energy above the lowest 0.0 kcal/mol; a = 9.945 Å, b = 3.946 Å, c = 12.787 Å
   Mn: 2 Br at 2.63 Å, 4 Se at 2.66–2.80 Å
   Sb: 5 Se at 2.60–3.10 Å
   Se: 2 to 3 Sb at 2.60–3.10 Å, 2 Mn at 2.66–2.80 Å
   Br: 2 Mn at 2.63 Å

B) Pmc2_1, 126.0 Å³ per formula unit, energy above the lowest 0.0 kcal/mol; a = 3.933 Å, b = 9.986 Å, c = 25.678 Å
   Mn: 2 to 6 Se at 2.64–2.79 Å, 0 to 4 Br at 2.63–2.67 Å
   Sb: 3 to 5 Se at 2.60–3.09 Å
   Se: 2 Mn at 2.64–2.79 Å, 1 to 3 Sb at 2.60–3.09 Å
   Br: 2 Mn at 2.63–2.67 Å